## Crystal structure (calculated, from a machine-learned potential, ±0.7 kcal/mol per atom)

### CuSCl
Space group Cmcm (No. 63), 72 atoms in the conventional cell
Cell: a = 10.856 Å, b = 12.419 Å, c = 11.119 Å
Cu ×16; neighbours 2 S at 2.31–2.38 Å, 3 Cl at 2.32–2.52 Å
Cu ×8; neighbours 2 S at 2.32 Å, 3 Cl at 2.34–2.47 Å
S ×8; neighbours 1 S at 1.99 Å, 2 Cu at 2.32 Å
S ×8; neighbours 1 S at 1.99 Å, 2 Cu at 2.31 Å
S ×8; neighbours 1 S at 1.97 Å, 2 Cu at 2.38 Å
Cl ×16; neighbours 3 Cu at 2.34–2.52 Å
Cl ×8; neighbours 3 Cu at 2.32–2.47 Å
Volume 62.5 Å³ per formula unit, formation energy -27 kcal/mol

---

## Crystal structures

### CuTeSCl
Space group P2_1/c (No. 14), 16 atoms in the conventional cell
Cell: a = 7.796 Å, b = 4.731 Å, c = 11.537 Å, β = 117.35 °
Cu ×4 at 0.1829 0.8632 0.2517; neighbours 1 S at 2.29 Å, 2 Cl at 2.30–2.36 Å, 1 Te at 2.54 Å
Te ×4 at 0.2846 0.4863 0.1390; neighbours 2 S at 2.40–2.48 Å, 1 Cu at 2.54 Å
S ×4 at 0.5777 0.6969 0.1596; neighbours 1 Cu at 2.29 Å, 2 Te at 2.40–2.48 Å
Cl ×4 at 0.0868 0.6367 0.3888; neighbours 2 Cu at 2.30–2.36 Å
Volume 94.5 Å³ per formula unit, formation energy -38 kcal/mol

---

### Cu3TeS3Cl
Space group R3m (No. 160), 24 atoms in the conventional cell
Cell: a = 7.315 Å, c = 10.325 Å
Cu ×9 at 0.1424 0.8576 0.0873; neighbours 3 S at 2.29–2.34 Å, 1 Cl at 2.42 Å
Te ×3 at 0.3333 0.6667 0.4162; neighbours 3 S at 2.38 Å
S ×9 at 0.1641 0.3282 0.8623; neighbours 3 Cu at 2.29–2.34 Å, 1 Te at 2.38 Å
Cl ×3 at 0.3333 0.6667 0.0954; neighbours 3 Cu at 2.42 Å
Volume 159.5 Å³ per formula unit, formation energy -66 kcal/mol

---

### Cu4WS4Cl4
Space group P1 (No. 1), 26 atoms in the conventional cell
Cell: a = 6.493 Å, b = 8.910 Å, c = 9.467 Å, α = 92.27 °, β = 95.64 °, γ = 100.34 °
Cu ×1 at 0.5126 0.4493 0.2936; neighbours 3 Cl at 2.22–2.30 Å
Cu ×1 at 0.6788 0.9531 0.6349; neighbours 2 S at 2.27–2.29 Å, 2 Cl at 2.37–2.42 Å
Cu ×1 at 0.5593 0.7852 0.3141; neighbours 1 S at 2.17 Å, 2 Cl at 2.27–2.35 Å
Cu ×1 at 0.8281 0.6492 0.9599; neighbours 2 S at 2.29–2.32 Å, 2 Cl at 2.30 Å
Cu ×1 at 0.9305 0.9051 0.2641; neighbours 2 S at 2.23–2.35 Å, 1 Cl at 2.25 Å, 1 W at 2.71 Å
Cu ×1 at 0.5189 0.3547 0.7078; neighbours 4 Cl at 2.24–2.71 Å, 1 S at 2.30 Å
Cu ×1 at 0.3009 0.6503 0.4901; neighbours 3 Cl at 2.24–2.27 Å
Cu ×1 at 0.0041 0.3250 0.5011; neighbours 3 Cl at 2.21–2.36 Å
W ×1 at 0.0464 0.9556 0.0002; neighbours 7 S at 2.34–3.32 Å, 1 Cu at 2.71 Å, 1 W at 2.77 Å
W ×1 at 0.4707 0.0018 0.9618; neighbours 7 S at 2.30–2.55 Å, 1 W at 2.77 Å
S ×1 at 0.1994 0.8660 0.8068; neighbours 2 W at 2.30–2.35 Å
S ×1 at 0.3354 0.1147 0.1615; neighbours 1 S at 2.05 Å, 2 W at 2.42–2.48 Å
S ×1 at 0.7224 0.8577 0.8542; neighbours 2 Cu at 2.29–2.32 Å, 2 W at 2.40–2.52 Å
S ×1 at 0.1004 0.7463 0.1306; neighbours 1 S at 2.12 Å, 2 Cu at 2.29–2.35 Å, 1 W at 2.34 Å
S ×1 at 0.8139 0.0756 0.1252; neighbours 1 Cu at 2.23 Å, 2 W at 2.38–2.55 Å
S ×1 at 0.6481 0.1467 0.7895; neighbours 2 Cu at 2.27–2.30 Å, 1 W at 2.38 Å
S ×1 at 0.2579 0.2041 0.9720; neighbours 1 S at 2.05 Å, 2 W at 2.43–2.46 Å
S ×1 at 0.4201 0.7587 0.0949; neighbours 1 S at 2.12 Å, 1 Cu at 2.17 Å, 2 W at 2.53–3.32 Å
Cl ×1 at 0.8507 0.8111 0.4733; neighbours 3 Cu at 2.25–2.42 Å
Cl ×1 at 0.3725 0.9071 0.4697; neighbours 3 Cu at 2.27–2.37 Å
Cl ×1 at 0.6766 0.4615 0.0984; neighbours 2 Cu at 2.22–2.31 Å
Cl ×1 at 0.1759 0.4614 0.3237; neighbours 3 Cu at 2.24–2.36 Å
Cl ×1 at 0.8456 0.4878 0.7680; neighbours 2 Cu at 2.24–2.30 Å
Cl ×1 at 0.6576 0.2994 0.4537; neighbours 3 Cu at 2.22–2.71 Å
Cl ×1 at 0.2011 0.2051 0.6441; neighbours 2 Cu at 2.21–2.26 Å
Cl ×1 at 0.3720 0.5674 0.7069; neighbours 2 Cu at 2.24–2.27 Å
Volume 267.6 Å³ per formula unit, formation energy -144 kcal/mol

---

### Cu4WS4Cl4
Space group P1 (No. 1), 26 atoms in the conventional cell
Cell: a = 6.130 Å, b = 9.520 Å, c = 9.659 Å, α = 80.92 °, β = 72.51 °, γ = 72.42 °
Cu ×1 at 0.9688 0.9580 0.4115; neighbours 2 S at 2.32–2.39 Å, 3 Cl at 2.36–2.45 Å
Cu ×1 at 0.2979 0.6259 0.0445; neighbours 2 S at 2.28–2.38 Å, 3 Cl at 2.30–2.60 Å
Cu ×1 at 0.0627 0.3870 0.5153; neighbours 3 Cl at 2.21–2.46 Å
Cu ×1 at 0.2423 0.0139 0.6975; neighbours 2 Cl at 2.25–2.30 Å, 2 S at 2.26–2.37 Å
Cu ×1 at 0.0159 0.4062 0.8004; neighbours 3 Cl at 2.30–2.33 Å, 1 S at 2.38 Å
Cu ×1 at 0.4074 0.5377 0.4408; neighbours 4 Cl at 2.28–2.40 Å
Cu ×1 at 0.8364 0.6620 0.6545; neighbours 3 Cl at 2.21–2.43 Å
Cu ×1 at 0.8504 0.3788 0.2070; neighbours 1 S at 2.24 Å, 3 Cl at 2.31–2.40 Å
W ×1 at 0.8504 0.9935 0.0545; neighbours 8 S at 2.42–2.52 Å, 1 W at 2.71 Å
W ×1 at 0.2921 0.9953 0.0532; neighbours 8 S at 2.43–2.52 Å, 1 W at 2.71 Å
S ×1 at 0.6447 0.7938 0.0968; neighbours 1 S at 2.03 Å, 2 W at 2.50 Å
S ×1 at 0.4995 0.1963 0.0104; neighbours 1 S at 2.03 Å, 2 W at 2.51 Å
S ×1 at 0.2151 0.8402 0.9032; neighbours 2 Cu at 2.28–2.37 Å, 2 W at 2.45 Å
S ×1 at 0.6395 0.0462 0.8571; neighbours 1 S at 2.03 Å, 2 W at 2.50–2.52 Å
S ×1 at 0.9293 0.1323 0.2175; neighbours 2 Cu at 2.24–2.32 Å, 2 W at 2.44 Å
S ×1 at 0.0851 0.8169 0.2047; neighbours 2 Cu at 2.38 Å, 2 W at 2.45 Å
S ×1 at 0.5001 0.9424 0.2512; neighbours 1 S at 2.03 Å, 2 W at 2.51 Å
S ×1 at 0.0691 0.1536 0.8901; neighbours 2 Cu at 2.26–2.38 Å, 2 W at 2.42–2.43 Å
Cl ×1 at 0.6248 0.5263 0.8123; neighbours 3 Cu at 2.21–2.60 Å
Cl ×1 at 0.3630 0.3376 0.6158; neighbours 3 Cu at 2.23–2.36 Å
Cl ×1 at 0.8191 0.5295 0.3905; neighbours 3 Cu at 2.21–2.40 Å
Cl ×1 at 0.0282 0.1338 0.5337; neighbours 3 Cu at 2.30–2.46 Å
Cl ×1 at 0.6092 0.8981 0.5679; neighbours 3 Cu at 2.25–2.44 Å
Cl ×1 at 0.4365 0.4550 0.2165; neighbours 3 Cu at 2.30–2.40 Å
Cl ×1 at 0.0506 0.4948 0.0018; neighbours 3 Cu at 2.31–2.39 Å
Cl ×1 at 0.1620 0.7449 0.5514; neighbours 3 Cu at 2.26–2.45 Å
Volume 255.6 Å³ per formula unit, formation energy -174 kcal/mol